Relaxed crystal structure (calculated, machine-learned potential, ±3 kJ/mol per atom)

### Ba2C4O9
Space group P-1 (No. 2), 30 atoms in the conventional cell
Cell: a = 6.238 Å, b = 8.777 Å, c = 9.115 Å, α = 71.51 °, β = 87.93 °, γ = 72.16 °
Ba ×2 at 0.4200 0.1955 0.2510
Ba ×2 at 0.8211 0.5601 0.2825
C ×2 at 0.1253 0.6836 0.9484
C ×2 at 0.2373 0.1514 0.5748
C ×2 at 0.3011 0.6378 0.0836
C ×2 at 0.7341 0.1981 0.6201
O ×2 at 0.8323 0.0911 0.7282
O ×2 at 0.2641 0.5491 0.2147
O ×2 at 0.6313 0.3091 0.5138
O ×2 at 0.5289 0.3139 0.9475
O ×2 at 0.0737 0.3088 0.0184
O ×2 at 0.1270 0.3055 0.4922
O ×2 at 0.3276 0.1247 0.7096
O ×2 at 0.2645 0.0308 0.5203
O ×2 at 0.1981 0.7021 0.8158
Volume 224.8 Å³ per formula unit, formation energy -2965 kJ/mol


Relaxed crystal structure (±0.7 kcal/mol per atom)

### BaC2O4
Space group P-1 (No. 2), 14 atoms in the conventional cell
Cell: a = 4.370 Å, b = 5.166 Å, c = 8.306 Å, α = 97.39 °, β = 92.57 °, γ = 93.42 °
Ba ×2 at 0.1948 0.9743 0.2667; neighbours 11 O at 2.71–3.47 Å
C ×2 at 0.6324 0.5084 0.4398; neighbours 2 O at 1.25 Å, 1 C at 1.57 Å
C ×2 at 0.6269 0.5995 0.9775; neighbours 2 O at 1.25 Å, 1 C at 1.56 Å
O ×2 at 0.7209 0.2966 0.3746; neighbours 1 C at 1.25 Å, 3 Ba at 2.80–3.47 Å
O ×2 at 0.7300 0.7356 0.4207; neighbours 1 C at 1.26 Å, 3 Ba at 2.76–3.02 Å
O ×2 at 0.6682 0.8153 0.0669; neighbours 1 C at 1.26 Å, 3 Ba at 2.79–3.17 Å
O ×2 at 0.7706 0.5351 0.8530; neighbours 1 C at 1.25 Å, 2 Ba at 2.71–2.84 Å
Volume 92.7 Å³ per formula unit, formation energy -331 kcal/mol